Relaxed crystal structures (computed, machine-learned potential, ±0.05 eV per atom)

OsOF4
Space group P2_1/c (No. 14), 24 atoms in the conventional cell
Cell: a = 5.254 Å, b = 12.598 Å, c = 5.562 Å, β = 117.89 °
Os ×4 at 0.3912 0.6457 0.6791; neighbours 1 O at 1.65 Å, 5 F at 1.85–2.06 Å
O ×4 at 0.2615 0.3803 0.1731; neighbours 1 Os at 1.65 Å
F ×4 at 0.7463 0.4741 0.2258; neighbours 1 Os at 1.85 Å
F ×4 at 0.2735 0.5859 0.3394; neighbours 1 Os at 1.85 Å
F ×4 at 0.4663 0.7862 0.5431; neighbours 2 Os at 2.03–2.06 Å
F ×4 at 0.9648 0.2915 0.4300; neighbours 1 Os at 1.85 Å
Volume 81.3 Å³ per formula unit, formation energy −9.09 eV per formula unit

GeAs3
Space group P1 (No. 1), 4 atoms in the conventional cell
Cell: a = 3.746 Å, b = 3.987 Å, c = 5.626 Å, α = 82.70 °, β = 88.11 °, γ = 87.79 °
Ge ×1 at 0.1140 0.8445 0.9770; neighbours 4 As at 2.51–2.85 Å
As ×1 at 0.6136 0.3314 0.4690; neighbours 3 As at 2.45–2.51 Å
As ×1 at 0.1323 0.9142 0.5241; neighbours 2 As at 2.49–2.51 Å, 1 Ge at 2.53 Å
As ×1 at 0.6401 0.4100 0.0300; neighbours 1 As at 2.45 Å, 3 Ge at 2.51–2.85 Å
Volume 83.2 Å³ per formula unit, formation energy 0.18 eV per formula unit

NaBaScB2O6
Space group R-3 (No. 148), 66 atoms in the conventional cell
Cell: a = 5.219 Å, c = 34.460 Å
Ba ×6 at 0.3333 0.6667 0.5636; neighbours 9 O at 2.77–2.82 Å
Na ×6 at 0.0000 0.0000 0.6224; neighbours 6 O at 2.37–2.88 Å
Sc ×3 at 0.3333 0.6667 0.6667; neighbours 6 O at 2.11 Å
Sc ×3 at 0.0000 0.0000 0.5000; neighbours 6 O at 2.08 Å
B ×6 at 0.6667 0.3333 0.6293; neighbours 3 O at 1.38 Å
B ×6 at 0.6667 0.3333 0.5363; neighbours 3 O at 1.37 Å
O ×18 at 0.9672 0.5322 0.6296; neighbours 1 B at 1.38 Å, 1 Sc at 2.11 Å, 2 Na at 2.37–2.88 Å, 1 Ba at 2.82 Å
O ×18 at 0.3634 0.1813 0.5369; neighbours 1 B at 1.37 Å, 1 Sc at 2.08 Å, 2 Ba at 2.77 Å
Volume 135.5 Å³ per formula unit, formation energy −34.48 eV per formula unit

GdHB2O5
Space group P2_1 (No. 4), 36 atoms in the conventional cell
Cell: a = 5.559 Å, b = 11.732 Å, c = 5.564 Å, β = 102.19 °
Gd ×2 at 0.5566 0.5758 0.4539; neighbours 8 O at 2.22–2.54 Å
Gd ×2 at 0.9895 0.4503 0.1005; neighbours 8 O at 2.28–2.58 Å
B ×2 at 0.6376 0.8694 0.3511; neighbours 4 O at 1.42–1.54 Å
B ×2 at 0.8313 0.1487 0.1106; neighbours 4 O at 1.41–1.53 Å
B ×2 at 0.6067 0.2900 0.3561; neighbours 3 O at 1.34–1.41 Å
B ×2 at 0.8678 0.7281 0.1147; neighbours 3 O at 1.34–1.40 Å
H ×2 at 0.2797 0.8907 0.3120; neighbours 1 O at 0.97 Å
H ×2 at 0.9282 0.0249 0.3693; neighbours 1 O at 1.00 Å
O ×2 at 0.6596 0.1862 0.2655; neighbours 2 B at 1.37–1.48 Å, 1 Gd at 2.52 Å
O ×2 at 0.7774 0.8336 0.1699; neighbours 2 B at 1.39–1.46 Å, 1 Gd at 2.58 Å
O ×2 at 0.0224 0.0705 0.2680; neighbours 1 H at 1.00 Å, 1 B at 1.53 Å, 2 Gd at 2.48–2.52 Å
O ×2 at 0.3916 0.9224 0.2176; neighbours 1 H at 0.97 Å, 1 B at 1.54 Å, 2 Gd at 2.48–2.54 Å
O ×2 at 0.7043 0.3929 0.3318; neighbours 1 B at 1.34 Å, 2 Gd at 2.34–2.44 Å
O ×2 at 0.8176 0.6256 0.1968; neighbours 1 B at 1.34 Å, 2 Gd at 2.32–2.38 Å
O ×2 at 0.5629 0.7734 0.4911; neighbours 2 B at 1.41–1.48 Å, 1 Gd at 2.33 Å
O ×2 at 0.9731 0.2461 0.0450; neighbours 2 B at 1.40–1.48 Å, 1 Gd at 2.42 Å
O ×2 at 0.2358 0.4530 0.4844; neighbours 1 B at 1.42 Å, 2 Gd at 2.28–2.33 Å
O ×2 at 0.2865 0.5853 0.0970; neighbours 1 B at 1.41 Å, 2 Gd at 2.22–2.29 Å
Volume 88.7 Å³ per formula unit, formation energy −25.44 eV per formula unit

LiBa2Mn2P4O14
Space group P1 (No. 1), 23 atoms in the conventional cell
Cell: a = 5.332 Å, b = 7.554 Å, c = 8.028 Å, α = 102.44 °, β = 90.48 °, γ = 92.34 °
Ba ×1 at 0.7985 0.0567 0.2117; neighbours 10 O at 2.71–3.19 Å
Ba ×1 at 0.2134 0.9239 0.8017; neighbours 10 O at 2.68–3.53 Å
Li ×1 at 0.2290 0.4458 0.8872; neighbours 5 O at 1.94–2.28 Å
Mn ×1 at 0.7982 0.6081 0.3990; neighbours 5 O at 2.05–2.26 Å
Mn ×1 at 0.2234 0.2949 0.5274; neighbours 3 O at 1.95–2.13 Å
P ×1 at 0.2980 0.7894 0.2581; neighbours 4 O at 1.51–1.63 Å
P ×1 at 0.7105 0.2198 0.7400; neighbours 4 O at 1.50–1.62 Å
P ×1 at 0.2977 0.3966 0.1975; neighbours 4 O at 1.49–1.61 Å
P ×1 at 0.7288 0.6189 0.8187; neighbours 4 O at 1.50–1.65 Å
O ×1 at 0.4469 0.6155 0.8005; neighbours 1 P at 1.51 Å, 1 Li at 1.94 Å, 1 Ba at 2.68 Å
O ×1 at 0.5612 0.3897 0.2677; neighbours 1 P at 1.52 Å, 1 Mn at 2.12 Å, 1 Ba at 2.81 Å
O ×1 at 0.2268 0.2596 0.0387; neighbours 1 P at 1.49 Å, 1 Li at 2.05 Å, 2 Ba at 2.82–3.19 Å
O ×1 at 0.8452 0.7486 0.9700; neighbours 1 P at 1.50 Å, 2 Ba at 2.71–2.84 Å
O ×1 at 0.8622 0.6413 0.6563; neighbours 1 P at 1.53 Å, 1 Mn at 2.05 Å, 1 Ba at 2.83 Å
O ×1 at 0.1001 0.4042 0.3385; neighbours 1 P at 1.55 Å, 2 Mn at 2.00–2.26 Å, 1 Ba at 3.00 Å
O ×1 at 0.2788 0.5853 0.1376; neighbours 2 P at 1.61–1.63 Å, 1 Li at 2.07 Å
O ×1 at 0.8039 0.4188 0.8485; neighbours 2 P at 1.62–1.65 Å, 1 Li at 2.28 Å
O ×1 at 0.8639 0.1867 0.5791; neighbours 1 P at 1.52 Å, 1 Mn at 2.13 Å, 2 Ba at 2.91–3.52 Å
O ×1 at 0.0612 0.8074 0.3622; neighbours 1 P at 1.51 Å, 1 Mn at 2.08 Å, 2 Ba at 2.85–3.53 Å
O ×1 at 0.4282 0.2289 0.7056; neighbours 1 P at 1.53 Å, 1 Mn at 1.95 Å, 1 Li at 2.25 Å, 1 Ba at 2.79 Å
O ×1 at 0.5337 0.7982 0.3668; neighbours 1 P at 1.51 Å, 1 Mn at 2.11 Å, 1 Ba at 2.86 Å
O ×1 at 0.7513 0.0879 0.8529; neighbours 1 P at 1.50 Å, 3 Ba at 2.80–3.07 Å
O ×1 at 0.3139 0.9154 0.1362; neighbours 1 P at 1.51 Å, 3 Ba at 2.75–3.01 Å
Volume 315.4 Å³ per formula unit, formation energy −61.53 eV per formula unit

Tm5Ti5O17
Space group Pmn2_1 (No. 31), 54 atoms in the conventional cell
Cell: a = 3.762 Å, b = 5.399 Å, c = 31.025 Å
Tm ×2 at 0.5000 0.6532 0.0168; neighbours 7 O at 2.23–2.52 Å
Tm ×2 at 0.5000 0.1722 0.6996; neighbours 10 O at 2.31–3.17 Å
Tm ×2 at 0.5000 0.7875 0.7923; neighbours 10 O at 2.26–3.07 Å
Tm ×2 at 0.5000 0.8417 0.5760; neighbours 7 O at 2.22–2.53 Å
Tm ×2 at 0.5000 0.3287 0.8936; neighbours 8 O at 2.26–2.45 Å
Ti ×2 at 0.5000 0.2728 0.2049; neighbours 6 O at 1.81–2.09 Å
Ti ×2 at 0.5000 0.7382 0.2949; neighbours 6 O at 1.86–2.03 Å
Ti ×2 at 0.5000 0.2281 0.3828; neighbours 6 O at 1.84–2.20 Å
Ti ×2 at 0.5000 0.7895 0.4723; neighbours 6 O at 1.83–2.29 Å
Ti ×2 at 0.0000 0.2795 0.6193; neighbours 6 O at 1.84–2.23 Å
O ×2 at 0.5000 0.7507 0.7167; neighbours 2 Ti at 1.92 Å, 3 Tm at 2.34–3.17 Å
O ×2 at 0.5000 0.2200 0.7894; neighbours 2 Ti at 1.90 Å, 3 Tm at 2.34–3.07 Å
O ×2 at 0.5000 0.7321 0.8705; neighbours 2 Ti at 1.93 Å, 2 Tm at 2.29–2.44 Å
O ×2 at 0.5000 0.9387 0.0686; neighbours 1 Ti at 1.96 Å, 3 Tm at 2.23 Å
O ×2 at 0.5000 0.4391 0.0859; neighbours 1 Ti at 1.84 Å, 3 Tm at 2.43 Å
O ×2 at 0.5000 0.2875 0.9663; neighbours 2 Ti at 1.94 Å, 2 Tm at 2.26–2.52 Å
O ×2 at 0.5000 0.0620 0.1597; neighbours 2 Ti at 1.81–2.23 Å, 2 Tm at 2.58 Å
O ×2 at 0.5000 0.5857 0.1792; neighbours 2 Ti at 1.87–2.00 Å, 2 Tm at 2.38 Å
O ×2 at 0.5000 0.4309 0.2664; neighbours 2 Ti at 1.88–2.09 Å, 2 Tm at 2.36 Å
O ×2 at 0.5000 0.9435 0.2400; neighbours 2 Ti at 2.03–2.08 Å, 4 Tm at 2.35–2.88 Å
O ×2 at 0.0000 0.4140 0.8489; neighbours 2 Ti at 1.86–2.20 Å, 2 Tm at 2.38 Å
O ×2 at 0.0000 0.9302 0.8243; neighbours 2 Ti at 2.01 Å, 2 Tm at 2.26 Å
O ×2 at 0.0000 0.9289 0.0050; neighbours 1 Ti at 1.83 Å, 3 Tm at 2.43–2.53 Å
O ×2 at 0.0000 0.4315 0.0225; neighbours 1 Ti at 1.96 Å, 3 Tm at 2.22–2.24 Å
O ×2 at 0.0000 0.5464 0.9275; neighbours 2 Ti at 1.84–2.29 Å, 2 Tm at 2.45 Å
O ×2 at 0.0000 0.0697 0.9121; neighbours 2 Ti at 1.85–2.02 Å, 2 Tm at 2.41 Å
O ×2 at 0.0000 0.7911 0.1255; neighbours 2 Ti at 1.93 Å, 2 Tm at 2.31–2.51 Å
Volume 315.1 Å³ per formula unit, formation energy −95.99 eV per formula unit